Relaxed crystal structures (computed, ±5 kJ/mol per atom)

### NbV2Mo
Space group Immm (No. 71), 8 atoms in the conventional cell
Cell: a = 3.119 Å, b = 4.450 Å, c = 8.766 Å
Nb ×2 at 0.0000 0.0000 0.0000; neighbours 4 Mo at 2.72 Å, 8 V at 2.76–3.07 Å, 2 Nb at 3.12 Å
V ×4 at 0.0000 0.5000 0.7592; neighbours 4 Mo at 2.62–3.18 Å, 6 V at 2.72–3.12 Å, 4 Nb at 2.76–3.07 Å
Mo ×2 at 0.0000 0.0000 0.5000; neighbours 8 V at 2.62–3.18 Å, 4 Nb at 2.72 Å, 2 Mo at 3.12 Å
Volume 60.8 Å³ per formula unit, formation energy -18 kJ/mol

### NbMoW
Space group Fmm2 (No. 42), 12 atoms in the conventional cell
Cell: a = 3.186 Å, b = 4.524 Å, c = 13.537 Å
Nb ×4 at 0.5000 0.0000 0.8337; neighbours 6 Nb at 2.77–3.19 Å, 4 Mo at 2.79–3.22 Å, 4 W at 2.80–3.23 Å
Mo ×4 at 0.5000 0.0000 0.5026; neighbours 4 W at 2.70–3.14 Å, 6 Mo at 2.77–3.19 Å, 4 Nb at 2.79–3.22 Å
W ×4 at 0.0000 0.0000 0.6638; neighbours 4 Mo at 2.70–3.14 Å, 6 W at 2.77–3.19 Å, 4 Nb at 2.80–3.23 Å
Volume 48.8 Å³ per formula unit, formation energy -15 kJ/mol